Mixtures of solids and their lowest-energy products at 0 K (calculated)

2 Na2Te + 3 K = KNa2 + 2 KNaTe   -48 ± 30 kJ/mol
Dy2S3 + W: no products of lower energy found
NiSe + 2 Na = Ni + Na2Se   -289 ± 15 kJ/mol
YBr3 + BBr3: no products of lower energy found
MnI2 + BiI3: no products of lower energy found
IrTe2 + CdTe: no products of lower energy found
MnSe + Yb2Se3: no products of lower energy found
FeBr3 + 3 Na = Fe + 3 NaBr   -812 ± 13 kJ/mol


Reactions of solids, 0 K

Na2Te + 2 KCl ⟶ 2 NaCl + K2Te   27 ± 20 kJ/mol
2 MgBr2 + HfTe2 ⟶ 2 MgTe + HfBr4   187 ± 30 kJ/mol
3 CdO + 2 ScCl3 ⟶ 3 CdCl2 + Sc2O3   −433 ± 20 kJ/mol
Ga2O3 + 2 LuN ⟶ 2 GaN + Lu2O3   −309 ± 30 kJ/mol
3 K2Se + 2 NdCl3 ⟶ 6 KCl + Nd2Se3   −498 ± 50 kJ/mol
2 KF + BaSe ⟶ K2Se + BaF2   14 ± 17 kJ/mol
3 Ag2O + 2 GdN ⟶ 2 Ag3N + Gd2O3   −423 ± 40 kJ/mol
6 RbCl + Nd2Se3 ⟶ 3 Rb2Se + 2 NdCl3   520 ± 50 kJ/mol


3 Na2Te + 2 LaCl3 ⟶ 6 NaCl + La2Te3
Formation energies (kcal/mol): Na2Te -76.83; LaCl3 -257.08; NaCl -98.66; La2Te3 -210.85.
ΔE = 6×(-98.66) + 1×(-210.85) − 3×(-76.83) − 2×(-257.08) ≈ -58 ± 12 kcal/mol

2 RbF + SrI2 ⟶ 2 RbI + SrF2
Formation energies (kcal/mol): RbF -133; SrI2 -136; RbI -80; SrF2 -294.
ΔE = 2×(-80) + 1×(-294) − 2×(-133) − 1×(-136) = -52 ± 1.2 kcal/mol

MgTe + ZnI2 ⟶ MgI2 + ZnTe
Formation energies (kcal/mol): MgTe -50; ZnI2 -52; MgI2 -88; ZnTe -28.
ΔE = 1×(-88) + 1×(-28) − 1×(-50) − 1×(-52) = -14 ± 3 kcal/mol

3 CdS + Nd2Se3 ⟶ 3 CdSe + Nd2S3
Formation energies (kcal/mol): CdS -36.9; Nd2Se3 -254.3; CdSe -34.7; Nd2S3 -279.2.
ΔE = 3×(-34.7) + 1×(-279.2) − 3×(-36.9) − 1×(-254.3) ≈ -18 ± 8 kcal/mol

3 CaCl2 + Nd2O3 ⟶ 3 CaO + 2 NdCl3
Formation energies (kcal/mol): CaCl2 -191.4; Nd2O3 -431.8; CaO -151.8; NdCl3 -248.0.
ΔE = 3×(-151.8) + 2×(-248.0) − 3×(-191.4) − 1×(-431.8) ≈ 55 ± 5 kcal/mol

3 Cs2O + Al2Se3 ⟶ 3 Cs2Se + Al2O3
Formation energies (kcal/mol): Cs2O -81.1; Al2Se3 -121.5; Cs2Se -89.4; Al2O3 -402.7.
ΔE = 3×(-89.4) + 1×(-402.7) − 3×(-81.1) − 1×(-121.5) ≈ -306 ± 10 kcal/mol


3 Na2Te + 2 GdBr3 -> 6 NaBr + Gd2Te3
Formation energies (kJ/mol): Na2Te -321.5; GdBr3 -810.7; NaBr -355.1; Gd2Te3 -790.6.
ΔE = 6×(-355.1) + 1×(-790.6) − 3×(-321.5) − 2×(-810.7) ≈ -335 ± 50 kJ/mol

3 LiF + AlBr3 -> 3 LiBr + AlF3
Formation energies (kJ/mol): LiF -619.85; AlBr3 -497.32; LiBr -344.70; AlF3 -1515.07.
ΔE = 3×(-344.70) + 1×(-1515.07) − 3×(-619.85) − 1×(-497.32) ≈ -192 ± 7 kJ/mol


Mixtures of solids and their lowest-energy products at 0 K

Na2Te + Sr -> 2 Na + SrTe
Formation energies (kJ/mol): Na2Te -321; Sr 0; Na 0; SrTe -390.
ΔE = 2×(0) + 1×(-390) − 1×(-321) − 1×(0) = -69 ± 15 kJ/mol

B2S3 + Lu2S3: no products of lower energy found

Ho2O3 + Tl2O3: no products of lower energy found

TbBr3 + Tm -> TbBr + TmBr2
Formation energies (kJ/mol): TbBr3 -782; Tm 0; TbBr -269; TmBr2 -600.
ΔE = 1×(-269) + 1×(-600) − 1×(-782) − 1×(0) = -87 ± 10 kJ/mol

InBr3 + Dy -> In + DyBr3
Formation energies (kJ/mol): InBr3 -381; Dy 0; In 0; DyBr3 -787.
ΔE = 1×(0) + 1×(-787) − 1×(-381) − 1×(0) = -406 ± 10 kJ/mol

GeF4 + RuF4: no products of lower energy found


Crystal structures of Na2TeO5 (±5 kJ/mol)

A) P-1, 138.2 Å³ per formula unit, energy above the lowest 300.9 kJ/mol; a = 5.241 Å, b = 6.276 Å, c = 9.123 Å, α = 81.4 °, β = 88.4 °, γ = 68.7 °
   Na: 5 to 8 O at 2.27–3.01 Å
   Te: 4 O at 1.86–2.15 Å
   O: 2 to 3 Na at 2.27–3.01 Å, 0 to 1 Te at 1.86–2.15 Å, 0 to 1 O at 1.48 Å

B) Cmcm, 153.4 Å³ per formula unit, energy above the lowest 63.4 kJ/mol; a = 6.576 Å, b = 13.230 Å, c = 7.054 Å
   Na: 6 to 8 O at 2.09–3.02 Å
   Te: 5 O at 1.82–2.12 Å
   O: 1 Te at 1.82–2.12 Å, 2 to 3 Na at 2.09–3.02 Å, 0 to 1 O at 1.50 Å

C) P2_1, 126.0 Å³ per formula unit, energy above the lowest 0.0 kJ/mol; a = 6.167 Å, b = 6.591 Å, c = 6.700 Å, β = 112.3 °
   Na: 6 to 7 O at 2.26–2.91 Å
   Te: 3 O at 1.83–2.01 Å
   O: 0 to 2 O at 1.41–1.53 Å, 2 to 4 Na at 2.26–2.91 Å, 0 to 1 Te at 1.83–2.01 Å


Mixtures of solids and their lowest-energy products at 0 K

Na2Te + Pt: no products of lower energy found
Al2Te3 + Pr2Te3: no products of lower energy found
Ir2S3 + B2S3: no products of lower energy found
US3 + 2 PuS2 = 2 S + Pu2US5   -3 ± 20 kcal/mol
CdI2 + BiI3: no products of lower energy found
Ag2Se + Pm2Se3: no products of lower energy found


Na2Te + W: no products of lower energy found
ThI4 + HoI3: no products of lower energy found
PdS + PtS: no products of lower energy found
PbF4 + 4 Na ⟶ Pb + 4 NaF   -1403 ± 17 kJ/mol


Numbers of Te neighbours of Na, 27 sites with Te alone

neighbours: 6, 5, 4
share: 93%, 4%, 4%


Mixtures of solids and their lowest-energy products at 0 K

Na2Te + HgTe: no products of lower energy found
2 XeF4 + IrF4 -> IrF6 + 2 XeF3   -1.07 ± 0.11 eV
2 TlF3 + 3 Pb -> 2 Tl + 3 PbF2   -5.67 ± 0.2 eV
Cs2Te + Pu: no products of lower energy found
HgS + MgS: no products of lower energy found
2 K2O + 5 ReO2 -> Re + 4 KReO3   -6.08 ± 0.4 eV